Rb2KScE6, E = F, Br and I, space group Fm-3m (No. 225) (computed, ±0.03 eV/atom)

compound: Rb2KScF6, Rb2KScBr6, Rb2KScI6
a (Å): 8.973, 11.293, 12.178
E–Sc distance (Å): 2.00, 2.62, 2.85
formation energy (eV/atom): -3.572, -1.989, -1.548

* * *

RbK2ScX6, X = F, Cl and Br, space group Fm-3m (No. 225) (±3 kJ/mol per atom)

| compound | a (Å) | volume per formula unit (Å³) | X–Sc distance (Å) | formation energy (kJ/mol) |
| --- | --- | --- | --- | --- |
| RbK2ScF6 | 9.156 | 191.9 | 2.00 | -3358 |
| RbK2ScCl6 | 10.930 | 326.4 | 2.46 | -2211 |
| RbK2ScBr6 | 11.509 | 381.1 | 2.62 | -1842 |

* * *

Crystal structures (±0.7 kcal/mol per atom)

### RbScO2
Space group R-3m (No. 166), 12 atoms in the conventional cell
Cell: a = 3.238 Å, c = 19.109 Å
Rb ×3 at 0.0000 0.0000 0.0000; neighbours 6 O at 2.82 Å
Sc ×3 at 0.3333 0.6667 0.1667; neighbours 6 O at 2.16 Å
O ×6 at 0.6667 0.3333 0.1105; neighbours 3 Sc at 2.16 Å, 3 Rb at 2.82 Å
Volume 57.8 Å³ per formula unit, formation energy -281 kcal/mol

### Rb3ScV2O8
Space group P-3m1 (No. 164), 14 atoms in the conventional cell
Cell: a = 5.820 Å, c = 7.713 Å
Rb ×2 at 0.3333 0.6667 0.6997; neighbours 10 O at 2.72–3.22 Å
Rb ×1 at 0.0000 0.0000 0.0000; neighbours 12 O at 3.14–3.38 Å
Sc ×1 at 0.0000 0.0000 0.5000; neighbours 6 O at 2.11 Å
V ×2 at 0.3333 0.6667 0.2662; neighbours 4 O at 1.65–1.74 Å
O ×2 at 0.3333 0.6667 0.0523; neighbours 1 V at 1.65 Å, 4 Rb at 2.72–3.38 Å
O ×6 at 0.1706 0.8294 0.3410; neighbours 1 V at 1.74 Å, 1 Sc at 2.11 Å, 4 Rb at 2.93–3.22 Å
Volume 226.3 Å³ per formula unit, formation energy -880 kcal/mol

### RbScW2O8
Space group P-3m1 (No. 164), 12 atoms in the conventional cell
Cell: a = 5.813 Å, c = 7.436 Å
Rb ×1 at 0.0000 0.0000 0.0000; neighbours 12 O at 2.97–3.36 Å
Sc ×1 at 0.0000 0.0000 0.5000; neighbours 6 O at 2.08 Å
W ×2 at 0.3333 0.6667 0.2556; neighbours 4 O at 1.74–1.79 Å
O ×6 at 0.1649 0.8351 0.3315; neighbours 1 W at 1.79 Å, 1 Sc at 2.08 Å, 1 Rb at 2.97 Å
O ×2 at 0.3333 0.6667 0.0218; neighbours 1 W at 1.74 Å, 3 Rb at 3.36 Å
Volume 217.6 Å³ per formula unit, formation energy -731 kcal/mol